Polymorphs of Ag (computed, machine-learned potential, ±7 meV/atom)

1) Fm-3m, 16.7 Å³ per formula unit, energy above the lowest 0 meV/atom; a = 4.059 Å
   Ag (0.000, 0.000, 0.000): 12 Ag at 2.87 Å
2) Im-3m, 16.8 Å³ per formula unit, energy above the lowest 33 meV/atom; a = 3.229 Å
   Ag (0.000, 0.000, 0.000): 14 Ag at 2.80–3.23 Å
3) R-3m, 16.7 Å³ per formula unit, energy above the lowest 3 meV/atom; a = 2.868 Å, c = 21.151 Å
   Ag (0.333, 0.667, 0.667): 12 Ag at 2.87 Å
   Ag (0.000, 0.000, 0.778): 12 Ag at 2.87 Å
4) P6_3/mmc, 16.7 Å³ per formula unit, energy above the lowest 2 meV/atom; a = 2.869 Å, c = 9.392 Å
   Ag (0.000, 0.000, 0.000): 12 Ag at 2.87 Å
   Ag (0.333, 0.667, 0.250): 12 Ag at 2.87 Å
5) P6_3/mmc, 16.7 Å³ per formula unit, energy above the lowest 4 meV/atom; a = 2.866 Å, c = 4.708 Å
   Ag (0.333, 0.667, 0.250): 12 Ag at 2.87 Å

---

Polymorphs of Ag14MgPb6O18 (±6 kcal/mol)

a) P1, 589.5 Å³ per formula unit, relative energy 6.3 kcal/mol; a = 8.588 Å, b = 8.593 Å, c = 8.853 Å, α = 74.2 °, β = 74.2 °, γ = 73.6 °
   Mg: 4 O at 1.97–2.02 Å
   Ag: 2 to 3 O at 2.07–2.35 Å
   Pb: 6 O at 2.12–3.02 Å
   O: 1 to 2 Ag at 2.07–2.35 Å, 2 Pb at 2.12–3.02 Å, 0 to 1 Mg at 1.97–2.02 Å
b) P1, 583.8 Å³ per formula unit, relative energy 0.0 kcal/mol; a = 8.648 Å, b = 8.650 Å, c = 8.731 Å, α = 74.0 °, β = 72.4 °, γ = 73.5 °
   Mg: 3 O at 1.93–1.97 Å
   Ag: 2 to 3 O at 2.07–2.38 Å
   Pb: 6 O at 2.12–2.57 Å
   O: 1 to 2 Ag at 2.07–2.38 Å, 2 Pb at 2.12–2.57 Å, 0 to 1 Mg at 1.93–1.97 Å
c) C2/m, 576.8 Å³ per formula unit, relative energy 20.6 kcal/mol; a = 13.781 Å, b = 10.154 Å, c = 9.064 Å, β = 114.6 °
   Mg: 6 O at 2.08–2.29 Å
   Ag: 2 to 3 O at 2.11–2.61 Å, 0 to 1 Ag at 2.68 Å
   Pb: 6 O at 2.19–2.30 Å
   O: 1 to 2 Ag at 2.11–2.61 Å, 2 Pb at 2.19–2.30 Å, 0 to 1 Mg at 2.08–2.29 Å
d) P1, 567.2 Å³ per formula unit, relative energy 25.7 kcal/mol; a = 8.162 Å, b = 8.479 Å, c = 9.406 Å, α = 71.0 °, β = 69.1 °, γ = 74.8 °
   Mg: 6 O at 2.09–2.27 Å
   Ag: 2 to 3 O at 2.09–2.75 Å, 0 to 1 Ag at 2.66–2.70 Å
   Pb: 6 O at 2.14–2.96 Å
   O: 1 to 3 Ag at 2.09–2.75 Å, 2 Pb at 2.14–2.96 Å, 0 to 1 Mg at 2.09–2.27 Å
e) C2, 575.4 Å³ per formula unit, relative energy 20.9 kcal/mol; a = 13.645 Å, b = 10.271 Å, c = 9.048 Å, β = 114.8 °
   Mg: 6 O at 2.14–2.24 Å
   Ag: 2 to 3 O at 2.07–2.67 Å, 0 to 1 Ag at 2.67 Å
   Pb: 6 O at 2.14–2.79 Å
   O: 0 to 1 Mg at 2.14–2.24 Å, 2 Pb at 2.14–2.79 Å, 1 to 3 Ag at 2.07–2.67 Å
f) P1, 582.3 Å³ per formula unit, relative energy 1.3 kcal/mol; a = 8.656 Å, b = 8.680 Å, c = 8.755 Å, α = 72.4 °, β = 73.2 °, γ = 72.0 °
   Mg: 3 O at 1.93–1.98 Å
   Ag: 2 to 3 O at 2.08–2.36 Å
   Pb: 6 O at 2.13–2.60 Å
   O: 1 to 2 Ag at 2.08–2.36 Å, 2 Pb at 2.13–2.60 Å, 0 to 1 Mg at 1.93–1.98 Å

---

Polymorphs of Ag16Tl2Te11 (±19 kJ/mol)

a) P1, 709.2 Å³ per formula unit, relative energy 0.0 kJ/mol; a = 10.655 Å, b = 10.988 Å, c = 14.268 Å, α = 72.4 °, β = 73.6 °, γ = 64.8 °
   Tl: 1 to 2 Ag at 2.97–3.62 Å, 4 to 5 Te at 3.19–3.53 Å
   Ag: 3 to 5 Te at 2.70–3.54 Å, 2 to 6 Ag at 2.82–3.60 Å, 0 to 1 Tl at 2.97–3.62 Å
   Te: 2 to 9 Ag at 2.70–3.54 Å, 0 to 2 Tl at 3.19–3.53 Å, 0 to 1 Te at 2.81 Å

b) P1, 731.5 Å³ per formula unit, relative energy 5.8 kJ/mol; a = 11.073 Å, b = 11.172 Å, c = 14.998 Å, α = 68.2 °, β = 68.5 °, γ = 60.7 °
   Tl: 3 to 4 Ag at 3.15–3.57 Å, 1 to 5 Te at 3.28–3.53 Å
   Ag: 3 to 4 Te at 2.71–3.53 Å, 2 to 6 Ag at 2.81–3.56 Å, 0 to 2 Tl at 3.15–3.57 Å
   Te: 3 to 8 Ag at 2.71–3.53 Å, 0 to 1 Te at 2.78–2.81 Å, 0 to 2 Tl at 3.28–3.53 Å

---

Polymorphs of Ag20MgBi4O16 (±6 kcal/mol)

1) P1, 681.1 Å³ per formula unit, energy above the lowest 37.4 kcal/mol; a = 5.870 Å, b = 8.892 Å, c = 13.222 Å, α = 84.1 °, β = 83.7 °, γ = 86.0 °
   Mg: 3 O at 1.96–2.03 Å
   Ag: 1 to 3 O at 2.04–2.76 Å
   Bi: 4 to 5 O at 2.10–2.58 Å
   O: 0 to 1 Mg at 1.96–2.03 Å, 2 to 4 Ag at 2.04–2.76 Å, 0 to 2 Bi at 2.10–2.58 Å

2) P1, 683.8 Å³ per formula unit, energy above the lowest 44.0 kcal/mol; a = 5.851 Å, b = 8.884 Å, c = 13.267 Å, α = 84.8 °, β = 85.3 °, γ = 86.9 °
   Mg: 3 O at 1.93–1.99 Å
   Ag: 2 to 3 O at 2.05–2.73 Å
   Bi: 3 to 5 O at 2.07–2.58 Å
   O: 2 to 3 Ag at 2.05–2.73 Å, 1 to 2 Bi at 2.07–2.58 Å, 0 to 1 Mg at 1.93–1.99 Å

3) P1, 695.0 Å³ per formula unit, energy above the lowest 55.3 kcal/mol; a = 5.741 Å, b = 9.104 Å, c = 13.342 Å, α = 86.6 °, β = 87.0 °, γ = 89.0 °
   Mg: 2 O at 1.90–1.94 Å
   Ag: 1 to 3 O at 2.04–2.76 Å, 0 to 1 Ag at 2.65 Å
   Bi: 4 to 5 O at 2.07–2.60 Å
   O: 1 to 4 Ag at 2.04–2.76 Å, 1 to 2 Bi at 2.07–2.60 Å, 0 to 1 Mg at 1.90–1.94 Å

4) P1, 674.8 Å³ per formula unit, energy above the lowest 29.9 kcal/mol; a = 5.873 Å, b = 9.303 Å, c = 12.460 Å, α = 83.1 °, β = 87.5 °, γ = 87.5 °
   Mg: 3 O at 1.91–1.95 Å
   Ag: 1 to 3 O at 2.06–2.66 Å, 0 to 1 Ag at 2.66 Å
   Bi: 3 to 5 O at 2.05–2.65 Å
   O: 1 to 3 Ag at 2.06–2.66 Å, 0 to 2 Bi at 2.05–2.65 Å, 0 to 1 Mg at 1.91–1.95 Å

5) P1, 685.0 Å³ per formula unit, energy above the lowest 41.1 kcal/mol; a = 5.892 Å, b = 8.800 Å, c = 13.320 Å, α = 84.9 °, β = 86.3 °, γ = 86.0 °
   Mg: 3 O at 1.96–2.00 Å
   Ag: 1 to 3 O at 2.06–2.73 Å
   Bi: 4 to 5 O at 2.06–2.47 Å
   O: 1 to 2 Bi at 2.06–2.47 Å, 2 to 3 Ag at 2.06–2.73 Å, 0 to 1 Mg at 1.96–2.00 Å

6) P1, 665.6 Å³ per formula unit, energy above the lowest 37.2 kcal/mol; a = 5.791 Å, b = 9.150 Å, c = 12.592 Å, α = 86.7 °, β = 88.8 °, γ = 87.9 °
   Mg: 3 O at 1.88–1.95 Å
   Ag: 1 to 3 O at 2.05–2.74 Å
   Bi: 3 to 5 O at 2.11–2.53 Å
   O: 2 to 3 Ag at 2.05–2.74 Å, 0 to 2 Bi at 2.11–2.53 Å, 0 to 1 Mg at 1.88–1.95 Å

7) P1, 671.2 Å³ per formula unit, energy above the lowest 26.1 kcal/mol; a = 5.811 Å, b = 8.985 Å, c = 12.884 Å, α = 87.4 °, β = 88.8 °, γ = 87.6 °
   Mg: 3 O at 1.96–2.00 Å
   Ag: 1 to 3 O at 2.06–2.58 Å, 0 to 2 Ag at 2.66–2.72 Å
   Bi: 5 O at 2.09–2.85 Å
   O: 2 to 3 Ag at 2.06–2.58 Å, 1 to 2 Bi at 2.09–2.85 Å, 0 to 1 Mg at 1.96–2.00 Å

8) P1, 644.3 Å³ per formula unit, energy above the lowest 0.0 kcal/mol; a = 5.915 Å, b = 8.758 Å, c = 12.474 Å, α = 92.7 °, β = 93.6 °, γ = 90.2 °
   Mg: 4 O at 1.95–2.07 Å
   Ag: 1 to 3 O at 2.06–2.70 Å, 0 to 1 Ag at 2.65–2.70 Å
   Bi: 5 O at 2.11–2.64 Å
   O: 1 to 2 Bi at 2.11–2.64 Å, 2 to 4 Ag at 2.06–2.70 Å, 0 to 1 Mg at 1.95–2.07 Å

---

Polymorphs of Ag2B8O13 (±4 kcal/mol)

a) P2_1/c, 245.7 Å³ per formula unit, energy above the lowest 0.0 kcal/mol
   Ag: 5 O at 2.28–2.76 Å
   B: 3 to 4 O at 1.34–1.51 Å
   O: 2 B at 1.34–1.51 Å, 0 to 1 Ag at 2.28–2.76 Å

b) Pc, 236.1 Å³ per formula unit, energy above the lowest 1.8 kcal/mol
   Ag: 5 to 6 O at 2.27–2.75 Å
   B: 3 to 4 O at 1.34–1.49 Å
   O: 2 B at 1.34–1.49 Å, 0 to 2 Ag at 2.27–2.75 Å

c) P2_1/c, 236.3 Å³ per formula unit, energy above the lowest 1.8 kcal/mol
   Ag: 5 to 6 O at 2.27–2.74 Å
   B: 3 to 4 O at 1.34–1.49 Å
   O: 2 B at 1.34–1.49 Å, 0 to 2 Ag at 2.27–2.74 Å

d) P2_1, 249.3 Å³ per formula unit, energy above the lowest 1.7 kcal/mol
   Ag: 4 to 5 O at 2.30–2.70 Å
   B: 3 to 4 O at 1.34–1.49 Å
   O: 2 B at 1.34–1.49 Å, 0 to 1 Ag at 2.30–2.70 Å

---

Polymorphs of Ag2CO3 (±0.9 kcal/mol)

1) P2_1/m, 73.2 Å³ per formula unit, relative energy 0.0 kcal/mol; a = 3.185 Å, b = 9.557 Å, c = 4.811 Å, β = 91.6 °
   Ag: 4 O at 2.20–2.69 Å
   C: 3 O at 1.28–1.30 Å
   O: 1 C at 1.28–1.30 Å, 2 to 3 Ag at 2.20–2.69 Å

2) P31c, 76.4 Å³ per formula unit, relative energy 2.6 kcal/mol; a = 9.116 Å, c = 6.370 Å
   Ag: 4 to 5 O at 2.18–2.64 Å
   C: 3 O at 1.28 Å
   O: 1 C at 1.28 Å, 3 Ag at 2.18–2.64 Å

3) Ima2, 77.1 Å³ per formula unit, relative energy 2.2 kcal/mol; a = 6.565 Å, b = 15.624 Å, c = 9.019 Å
   Ag: 4 to 5 O at 2.21–2.47 Å
   C: 3 O at 1.28 Å
   O: 1 C at 1.28 Å, 3 Ag at 2.21–2.47 Å